## Relaxed crystal structure (calculated, from a machine-learned potential, ±0.03 eV per atom)

### AgXe2PF10
Space group I4/mcm (No. 140), 56 atoms in the conventional cell
Cell: a = 8.287 Å, c = 12.870 Å
Ag ×4 at 0.5000 0.0000 0.5000; neighbours 4 F at 2.41 Å
P ×4 at 0.5000 0.5000 0.5000; neighbours 6 F at 1.61 Å
Xe ×8 at 0.2500 0.7500 0.2500; neighbours 2 F at 2.00 Å
F ×16 at 0.5775 0.6777 0.5000; neighbours 1 P at 1.61 Å
F ×16 at 0.8845 0.6155 0.3452; neighbours 1 Xe at 2.00 Å, 1 Ag at 2.41 Å
F ×8 at 0.0000 0.0000 0.3750; neighbours 1 P at 1.61 Å
Volume 221.0 Å³ per formula unit, formation energy -22.88 eV per formula unit